# Relaxed crystal structures (calculated, ±0.05 eV per atom)

### ZnTi2O4
Space group P3m1 (No. 156), 42 atoms in the conventional cell
Cell: a = 5.939 Å, c = 14.842 Å
Ti ×3 at 0.6765 0.8383 0.1656; neighbours 6 O at 2.02–2.13 Å, 2 Ti at 2.88 Å
Ti ×3 at 0.3429 0.1714 0.5010; neighbours 6 O at 2.03–2.08 Å, 2 Ti at 2.88 Å
Ti ×1 at 0.6667 0.3333 0.6779; neighbours 6 O at 2.00–2.11 Å, 3 Ti at 2.75 Å
Ti ×1 at 0.6667 0.3333 0.2892; neighbours 4 O at 1.89 Å
Ti ×3 at 0.9770 0.4885 0.8285; neighbours 6 O at 2.01–2.14 Å, 3 Ti at 2.75–2.76 Å
Ti ×1 at 0.0000 0.0000 0.9504; neighbours 4 O at 1.86 Å
Zn ×1 at 0.6667 0.3333 0.0447; neighbours 4 O at 1.95 Å
Zn ×1 at 0.3333 0.6667 0.3746; neighbours 4 O at 1.96 Å
Zn ×1 at 0.0000 0.0000 0.3393; neighbours 6 O at 2.07–2.14 Å
Zn ×1 at 0.0000 0.0000 0.6976; neighbours 4 O at 1.89–1.92 Å
Zn ×1 at 0.3333 0.6667 0.0014; neighbours 6 O at 2.09–2.13 Å
Zn ×1 at 0.3333 0.6667 0.6294; neighbours 4 O at 1.98 Å
O ×3 at 0.0206 0.5103 0.0913; neighbours 2 Zn at 1.95–2.09 Å, 2 Ti at 2.02 Å
O ×1 at 0.3333 0.6667 0.2413; neighbours 1 Zn at 1.98 Å, 3 Ti at 2.09 Å
O ×3 at 0.6854 0.8427 0.4259; neighbours 2 Zn at 1.96–2.07 Å, 2 Ti at 2.03 Å
O ×3 at 0.8404 0.1596 0.2472; neighbours 3 Ti at 1.89–2.05 Å, 1 Zn at 2.14 Å
O ×1 at 0.0000 0.0000 0.5700; neighbours 1 Zn at 1.89 Å, 3 Ti at 2.04 Å
O ×1 at 0.0000 0.0000 0.0760; neighbours 4 Ti at 1.86–2.13 Å
O ×3 at 0.3394 0.1697 0.7507; neighbours 1 Zn at 1.92 Å, 3 Ti at 2.00 Å
O ×3 at 0.5137 0.4863 0.5832; neighbours 1 Zn at 1.98 Å, 3 Ti at 2.03–2.11 Å
O ×1 at 0.6667 0.3333 0.9131; neighbours 1 Zn at 1.95 Å, 3 Ti at 2.03 Å
O ×1 at 0.6667 0.3333 0.4175; neighbours 4 Ti at 1.90–2.08 Å
O ×3 at 0.1719 0.8281 0.9115; neighbours 3 Ti at 1.86–2.14 Å, 1 Zn at 2.13 Å
O ×1 at 0.3333 0.6667 0.7628; neighbours 1 Zn at 1.98 Å, 3 Ti at 2.08 Å
Volume 75.6 Å³ per formula unit, formation energy -19.03 eV per formula unit

### CsW3Cl7
Space group P-31c (No. 163), 44 atoms in the conventional cell
Cell: a = 9.751 Å, c = 14.070 Å
Cs ×2 at 0.0000 0.0000 0.5000; neighbours 12 Cl at 3.43–4.22 Å
Cs ×2 at 0.6667 0.3333 0.2500; neighbours 14 Cl at 3.63–4.01 Å
W ×12 at 0.4874 0.6655 0.3255; neighbours 5 Cl at 2.43–2.51 Å, 4 W at 2.59–2.61 Å
Cl ×12 at 0.6311 0.6714 0.1762; neighbours 3 W at 2.49–2.51 Å, 2 Cs at 3.63–4.22 Å
Cl ×12 at 0.9595 0.3085 0.4165; neighbours 1 W at 2.43 Å, 2 Cs at 3.43–3.79 Å
Cl ×4 at 0.6667 0.3333 0.5351; neighbours 3 W at 2.47 Å, 1 Cs at 4.01 Å
Volume 289.7 Å³ per formula unit, formation energy -12.54 eV per formula unit
Same arrangement of atoms: CsW3Br7

### CrP5O15
Space group P1 (No. 1), 42 atoms in the conventional cell
Cell: a = 5.018 Å, b = 9.806 Å, c = 11.899 Å, α = 87.51 °, β = 85.67 °, γ = 77.63 °
Cr ×1 at 0.0261 0.0088 0.0017; neighbours 6 O at 1.95 Å
Cr ×1 at 0.5340 0.9913 0.5020; neighbours 6 O at 1.96 Å
P ×1 at 0.7107 0.5392 0.8534; neighbours 4 O at 1.44–1.61 Å
P ×1 at 0.6164 0.8271 0.9307; neighbours 4 O at 1.48–1.59 Å
P ×1 at 0.1235 0.5211 0.6651; neighbours 4 O at 1.44–1.61 Å
P ×1 at 0.2864 0.9721 0.7527; neighbours 4 O at 1.48–1.60 Å
P ×1 at 0.7651 0.0262 0.2515; neighbours 4 O at 1.48–1.60 Å
P ×1 at 0.4353 0.1852 0.0792; neighbours 4 O at 1.48–1.59 Å
P ×1 at 0.9744 0.1730 0.4221; neighbours 4 O at 1.48–1.59 Å
P ×1 at 0.0894 0.8138 0.5865; neighbours 4 O at 1.48–1.59 Å
P ×1 at 0.2188 0.4793 0.1400; neighbours 4 O at 1.44–1.61 Å
P ×1 at 0.8170 0.4623 0.3297; neighbours 4 O at 1.44–1.62 Å
O ×1 at 0.2708 0.1481 0.4382; neighbours 1 P at 1.48 Å, 1 Cr at 1.97 Å
O ×1 at 0.0721 0.4129 0.5973; neighbours 1 P at 1.44 Å
O ×1 at 0.9324 0.9501 0.1568; neighbours 1 P at 1.48 Å, 1 Cr at 1.96 Å
O ×1 at 0.8280 0.4019 0.8962; neighbours 1 P at 1.44 Å
O ×1 at 0.1120 0.8700 0.7081; neighbours 2 P at 1.59 Å
O ×1 at 0.2104 0.6508 0.6031; neighbours 2 P at 1.57–1.59 Å
O ×1 at 0.5291 0.4338 0.2950; neighbours 1 O at 1.46 Å, 1 P at 1.62 Å
O ×1 at 0.6483 0.6623 0.9361; neighbours 2 P at 1.56–1.59 Å
O ×1 at 0.3894 0.8877 0.0129; neighbours 1 P at 1.48 Å, 1 Cr at 1.96 Å
O ×1 at 0.2738 0.8685 0.5012; neighbours 1 P at 1.48 Å, 1 Cr at 1.96 Å
O ×1 at 0.8647 0.3371 0.4155; neighbours 2 P at 1.55–1.59 Å
O ×1 at 0.6706 0.9423 0.3468; neighbours 1 P at 1.48 Å, 1 Cr at 1.96 Å
O ×1 at 0.0261 0.4085 0.2251; neighbours 2 P at 1.59 Å
O ×1 at 0.4030 0.5689 0.8134; neighbours 1 O at 1.46 Å, 1 P at 1.61 Å
O ×1 at 0.7963 0.1129 0.5068; neighbours 1 P at 1.48 Å, 1 Cr at 1.96 Å
O ×1 at 0.8907 0.8552 0.9426; neighbours 1 P at 1.48 Å, 1 Cr at 1.96 Å
O ×1 at 0.7962 0.8330 0.5653; neighbours 1 P at 1.48 Å, 1 Cr at 1.97 Å
O ×1 at 0.4176 0.3483 0.0886; neighbours 2 P at 1.56–1.59 Å
O ×1 at 0.4103 0.5443 0.2157; neighbours 1 O at 1.46 Å, 1 P at 1.61 Å
O ×1 at 0.1581 0.1652 0.0598; neighbours 1 P at 1.48 Å, 1 Cr at 1.97 Å
O ×1 at 0.6638 0.1308 0.9960; neighbours 1 P at 1.48 Å, 1 Cr at 1.95 Å
O ×1 at 0.1252 0.0577 0.8441; neighbours 1 P at 1.48 Å, 1 Cr at 1.97 Å
O ×1 at 0.3764 0.4575 0.7401; neighbours 1 O at 1.46 Å, 1 P at 1.61 Å
O ×1 at 0.0921 0.5859 0.0626; neighbours 1 P at 1.44 Å
O ×1 at 0.5078 0.1311 0.2035; neighbours 2 P at 1.59 Å
O ×1 at 0.3965 0.0471 0.6553; neighbours 1 P at 1.48 Å, 1 Cr at 1.96 Å
O ×1 at 0.8246 0.5985 0.3675; neighbours 1 P at 1.44 Å
O ×1 at 0.8821 0.5957 0.7499; neighbours 2 P at 1.59 Å
O ×1 at 0.9309 0.1311 0.2983; neighbours 2 P at 1.59 Å
O ×1 at 0.5334 0.8636 0.8050; neighbours 2 P at 1.59 Å
Volume 285.0 Å³ per formula unit, formation energy -45.96 eV per formula unit

### CoGeN2
Space group Pbca (No. 61), 64 atoms in the conventional cell
Cell: a = 5.231 Å, b = 10.511 Å, c = 13.319 Å
Co ×8 at 0.1933 0.4619 0.4386; neighbours 4 N at 1.98–2.10 Å
Co ×8 at 0.2899 0.7776 0.3068; neighbours 4 N at 2.00–2.17 Å
Ge ×8 at 0.1585 0.5331 0.1862; neighbours 4 N at 1.85 Å
Ge ×8 at 0.2914 0.7880 0.0610; neighbours 4 N at 1.84–1.87 Å
N ×8 at 0.1740 0.9760 0.2996; neighbours 2 Ge at 1.85 Å, 2 Co at 1.98–2.17 Å
N ×8 at 0.1450 0.7791 0.4474; neighbours 2 Ge at 1.84–1.86 Å, 2 Co at 2.02–2.10 Å
N ×8 at 0.2005 0.9573 0.0736; neighbours 2 Ge at 1.85 Å, 2 Co at 1.99–2.07 Å
N ×8 at 0.1604 0.7097 0.1761; neighbours 2 Ge at 1.86 Å, 2 Co at 2.00–2.08 Å
Volume 45.8 Å³ per formula unit, formation energy 0.13 eV per formula unit

### Li2Mn2F7
Space group Cc (No. 9), 44 atoms in the conventional cell
Cell: a = 6.273 Å, b = 8.628 Å, c = 10.019 Å, β = 107.08 °
Li ×4 at 0.7178 0.0287 0.5206; neighbours 4 F at 1.78–1.95 Å
Li ×4 at 0.7661 0.6045 0.0481; neighbours 5 F at 1.85–2.36 Å
Mn ×4 at 0.3146 0.7635 0.8472; neighbours 6 F at 1.84–2.11 Å
Mn ×4 at 0.6968 0.6906 0.6887; neighbours 6 F at 1.99–2.35 Å
F ×4 at 0.7317 0.4402 0.7344; neighbours 2 Mn at 1.88–2.21 Å, 1 Li at 1.98 Å
F ×4 at 0.4175 0.5929 0.9583; neighbours 1 Mn at 1.84 Å, 2 Li at 1.88–2.11 Å
F ×4 at 0.3581 0.6575 0.6668; neighbours 2 Li at 1.84–2.36 Å, 2 Mn at 2.09–2.11 Å
F ×4 at 0.0224 0.6994 0.8046; neighbours 2 Mn at 1.84–2.03 Å
F ×4 at 0.6214 0.8079 0.8821; neighbours 2 Mn at 1.89–2.35 Å, 1 Li at 1.95 Å
F ×4 at 0.7816 0.6121 0.5147; neighbours 1 Li at 1.91 Å, 2 Mn at 2.05–2.08 Å
F ×4 at 0.5721 0.8829 0.5845; neighbours 2 Li at 1.78–1.85 Å, 1 Mn at 1.99 Å
Volume 129.6 Å³ per formula unit, formation energy -32.32 eV per formula unit

### HfIr2Ga
Space group I4/mmm (No. 139), 8 atoms in the conventional cell
Cell: a = 4.174 Å, c = 7.062 Å
Hf ×2 at 0.0000 0.0000 0.5000; neighbours 8 Ir at 2.73 Å, 6 Ga at 2.95–3.53 Å, 4 Hf at 4.17 Å
Ga ×2 at 0.5000 0.5000 0.5000; neighbours 8 Ir at 2.73 Å, 6 Hf at 2.95–3.53 Å
Ir ×4 at 0.5000 0.0000 0.7500; neighbours 4 Hf at 2.73 Å, 4 Ga at 2.73 Å, 4 Ir at 2.95 Å
Volume 61.5 Å³ per formula unit, formation energy -3.47 eV per formula unit

### Ti2S
Space group Pnnm (No. 58), 36 atoms in the conventional cell
Cell: a = 11.303 Å, b = 13.994 Å, c = 3.310 Å
Ti ×4 at 0.4121 0.2559 0.5000; neighbours 5 S at 2.47–2.82 Å, 2 Ti at 2.84 Å
Ti ×4 at 0.3809 0.5779 0.5000; neighbours 4 S at 2.43–2.73 Å, 4 Ti at 2.77–2.87 Å
Ti ×4 at 0.8090 0.7079 0.0000; neighbours 5 S at 2.44–2.47 Å, 2 Ti at 2.82 Å
Ti ×4 at 0.4701 0.8898 0.0000; neighbours 3 S at 2.49–2.60 Å, 4 Ti at 2.82–2.84 Å
Ti ×4 at 0.5887 0.5791 0.0000; neighbours 3 S at 2.43–2.51 Å, 6 Ti at 2.77–2.87 Å
Ti ×4 at 0.8465 0.4794 0.0000; neighbours 4 S at 2.47–2.52 Å, 2 Ti at 2.84 Å
S ×4 at 0.5673 0.2933 0.0000; neighbours 8 Ti at 2.47–2.60 Å
S ×4 at 0.7542 0.0879 0.0000; neighbours 9 Ti at 2.43–2.82 Å
S ×4 at 0.8147 0.3504 0.5000; neighbours 7 Ti at 2.43–2.49 Å
Volume 43.6 Å³ per formula unit, formation energy -3.58 eV per formula unit

### Li4Cu7P6O24
Space group P-1 (No. 2), 41 atoms in the conventional cell
Cell: a = 6.235 Å, b = 8.706 Å, c = 8.708 Å, α = 101.61 °, β = 98.77 °, γ = 99.21 °
Li ×2 at 0.9618 0.7246 0.7225; neighbours 4 O at 2.01–2.27 Å
Li ×2 at 0.0008 0.1044 0.8977; neighbours 4 O at 1.88–1.94 Å
Cu ×2 at 0.3204 0.4876 0.8608; neighbours 5 O at 1.93–2.20 Å
Cu ×2 at 0.3181 0.8608 0.4871; neighbours 5 O at 1.94–2.22 Å
Cu ×1 at 0.5000 0.5000 0.5000; neighbours 6 O at 1.89–2.19 Å
Cu ×2 at 0.5000 0.8596 0.1403; neighbours 4 O at 1.91–1.99 Å
P ×2 at 0.7982 0.3991 0.7992; neighbours 4 O at 1.53–1.55 Å
P ×2 at 0.7955 0.7982 0.3993; neighbours 4 O at 1.53–1.55 Å
P ×2 at 0.3936 0.1903 0.1909; neighbours 4 O at 1.52–1.54 Å
O ×2 at 0.9821 0.4814 0.1624; neighbours 1 P at 1.53 Å, 1 Cu at 1.93 Å, 1 Li at 2.27 Å
O ×2 at 0.9853 0.1630 0.4818; neighbours 1 P at 1.53 Å, 1 Cu at 1.94 Å, 1 Li at 2.24 Å
O ×2 at 0.6354 0.8980 0.4728; neighbours 1 P at 1.55 Å, 2 Cu at 1.98–2.02 Å
O ×2 at 0.6370 0.4730 0.8980; neighbours 1 P at 1.55 Å, 2 Cu at 1.98–2.03 Å
O ×2 at 0.3705 0.3250 0.3254; neighbours 1 P at 1.52 Å, 1 Cu at 1.89 Å, 1 Li at 2.01 Å
O ×2 at 0.5254 0.2563 0.0745; neighbours 1 P at 1.54 Å, 2 Cu at 1.91–2.20 Å
O ×2 at 0.5266 0.0749 0.2562; neighbours 1 P at 1.54 Å, 2 Cu at 1.91–2.22 Å
O ×2 at 0.7082 0.6157 0.3650; neighbours 1 P at 1.55 Å, 2 Cu at 1.96–2.15 Å
O ×2 at 0.7135 0.3638 0.6172; neighbours 1 P at 1.54 Å, 2 Cu at 1.95–2.19 Å
O ×2 at 0.8030 0.2349 0.8408; neighbours 1 P at 1.55 Å, 1 Li at 1.88 Å, 1 Cu at 1.98 Å
O ×2 at 0.8018 0.8384 0.2347; neighbours 1 P at 1.55 Å, 1 Li at 1.89 Å, 1 Cu at 1.99 Å
O ×2 at 0.1572 0.1081 0.1097; neighbours 1 P at 1.52 Å, 3 Li at 1.94–2.15 Å
Volume 448.6 Å³ per formula unit, formation energy -81.44 eV per formula unit